Relaxed crystal structures (calculated, ±0.05 eV/atom)

Sr2HgBi
Space group I4/mmm (No. 139), 8 atoms in the conventional cell
Cell: a = 5.615 Å, c = 8.232 Å
Sr ×4 at 0.5000 0.0000 0.2500; neighbours 4 Bi at 3.48 Å, 4 Hg at 3.48 Å, 6 Sr at 3.97–4.12 Å
Hg ×2 at 0.5000 0.5000 0.5000; neighbours 8 Sr at 3.48 Å
Bi ×2 at 0.0000 0.0000 0.5000; neighbours 8 Sr at 3.48 Å
Volume 129.8 Å³ per formula unit, formation energy -0.803 eV/atom
Same arrangement of atoms: NaSr2Mg, MgGd2Tl

PrNi2Al3
Space group P6/mmm (No. 191), 6 atoms in the conventional cell
Cell: a = 5.322 Å, c = 4.013 Å
Pr ×1 at 0.0000 0.0000 0.0000; neighbours 6 Ni at 3.07 Å, 12 Al at 3.33 Å, 2 Pr at 4.01 Å
Al ×3 at 0.5000 0.0000 0.5000; neighbours 4 Ni at 2.53 Å, 4 Al at 2.66 Å, 4 Pr at 3.33 Å
Ni ×2 at 0.6667 0.3333 0.0000; neighbours 6 Al at 2.53 Å, 3 Ni at 3.07 Å, 3 Pr at 3.07 Å
Volume 98.4 Å³ per formula unit, formation energy -0.626 eV/atom
Same arrangement of atoms: ThMn2Co3, LaNi2Zn3, EuAg2Al3, TbCu2Al3